Crystal structures (calculated, ±0.04 eV per atom)

Tl3F
Space group P1 (No. 1), 4 atoms in the conventional cell
Cell: a = 3.308 Å, b = 5.388 Å, c = 5.824 Å, α = 74.30 °, β = 74.19 °, γ = 89.70 °
Tl ×1 at 0.7574 0.2646 0.1112; neighbours 2 F at 2.57–2.83 Å
Tl ×1 at 0.4410 0.9324 0.7431; neighbours 2 F at 2.69–2.74 Å
Tl ×1 at 0.0631 0.5229 0.5043; neighbours 2 F at 2.68 Å
F ×1 at 0.7385 0.7802 0.1414; neighbours 6 Tl at 2.57–2.83 Å
Volume 95.9 Å³ per formula unit, formation energy -2.61 eV per formula unit

---

TlF
Space group I4mm (No. 107), 4 atoms in the conventional cell
Cell: a = 3.919 Å, c = 5.540 Å
Tl ×2 at 0.0000 0.0000 0.9979; neighbours 6 F at 2.75–2.80 Å
F ×2 at 0.5000 0.5000 0.0024; neighbours 6 Tl at 2.75–2.80 Å
Volume 42.5 Å³ per formula unit, formation energy -3.24 eV per formula unit

---

Tl2F3
Space group Pm-3m (No. 221), 5 atoms in the conventional cell
Cell: a = 4.585 Å
Tl ×1 at 0.5000 0.5000 0.5000
Tl ×1 at 0.0000 0.0000 0.0000; neighbours 6 F at 2.29 Å
F ×3 at 0.5000 0.0000 0.0000; neighbours 2 Tl at 2.29 Å
Volume 96.4 Å³ per formula unit, formation energy -8.24 eV per formula unit

---

TlF
Space group P4/nmm (No. 129), 4 atoms in the conventional cell, origin choice 2
Cell: a = 3.675 Å, c = 6.115 Å
Tl ×2 at 0.7500 0.7500 0.7442; neighbours 5 F at 2.39–2.70 Å
F ×2 at 0.2500 0.2500 0.8645; neighbours 5 Tl at 2.39–2.70 Å
Volume 41.3 Å³ per formula unit, formation energy -3.37 eV per formula unit

---

TlUF5
Space group P2_1/c (No. 14), 56 atoms in the conventional cell
Cell: a = 8.144 Å, b = 13.786 Å, c = 8.244 Å, β = 101.94 °
U ×4 at 0.0103 0.2544 0.0893; neighbours 9 F at 2.16–2.69 Å
U ×4 at 0.4403 0.2472 0.4575; neighbours 9 F at 2.15–2.62 Å
Tl ×4 at 0.2326 0.5198 0.2185; neighbours 6 F at 2.68–2.96 Å
Tl ×4 at 0.2768 0.9836 0.1922; neighbours 7 F at 2.78–2.94 Å
F ×4 at 0.0217 0.9010 0.9389; neighbours 1 U at 2.16 Å, 3 Tl at 2.86–2.96 Å
F ×4 at 0.4735 0.8964 0.5882; neighbours 1 U at 2.16 Å, 2 Tl at 2.68–2.94 Å
F ×4 at 0.0741 0.5973 0.8888; neighbours 1 U at 2.18 Å, 3 Tl at 2.78–2.96 Å
F ×4 at 0.2827 0.3093 0.6839; neighbours 3 U at 2.36–2.62 Å, 1 Tl at 2.86 Å
F ×4 at 0.4719 0.8056 0.2745; neighbours 2 U at 2.30–2.32 Å, 1 Tl at 2.93 Å
F ×4 at 0.0877 0.7047 0.1813; neighbours 2 U at 2.28–2.30 Å, 1 Tl at 2.80 Å
F ×4 at 0.2749 0.7348 0.4764; neighbours 2 U at 2.28 Å
F ×4 at 0.2217 0.3505 0.0141; neighbours 2 U at 2.35 Å, 1 Tl at 2.87 Å
F ×4 at 0.4769 0.4001 0.5049; neighbours 1 U at 2.15 Å, 1 Tl at 2.94 Å
F ×4 at 0.1663 0.3144 0.3552; neighbours 3 U at 2.40–2.69 Å
Volume 113.2 Å³ per formula unit, formation energy -23.70 eV per formula unit

---

TlU6F25
Space group P6_3/mmc (No. 194), 64 atoms in the conventional cell
Cell: a = 8.094 Å, c = 16.431 Å
U ×12 at 0.3339 0.1669 0.6127; neighbours 9 F at 2.27–2.48 Å
Tl ×2 at 0.6667 0.3333 0.2500
F ×4 at 0.0000 0.0000 0.5755; neighbours 3 U at 2.42 Å
F ×6 at 0.2967 0.1483 0.7500; neighbours 2 U at 2.27 Å
F ×12 at 0.3044 0.1522 0.1470; neighbours 2 U at 2.31 Å
F ×12 at 0.0000 0.6744 0.5000; neighbours 2 U at 2.27 Å
F ×4 at 0.6667 0.3333 0.5609; neighbours 3 U at 2.48 Å
F ×12 at 0.0653 0.5327 0.1603; neighbours 2 U at 2.28 Å
Volume 466.1 Å³ per formula unit, formation energy -123.76 eV per formula unit